## Crystal structures of RbCrCl3 (computed, machine-learned potential, ±0.8 kcal/mol)

a) C2/c, 130.0 Å³ per formula unit, energy above the lowest 0.0 kcal/mol
   Rb: 12 Cl at 3.29–4.21 Å
   Cr: 6 Cl at 2.39–2.72 Å
   Cr: 6 Cl at 2.38–2.75 Å
   Cl: 2 Cr at 2.38–2.72 Å, 4 Rb at 3.29–4.18 Å
   Cl: 2 Cr at 2.42 Å, 4 Rb at 3.48–4.21 Å
   Cl: 2 Cr at 2.39–2.75 Å, 4 Rb at 3.38–3.92 Å
b) P-1, 130.0 Å³ per formula unit, energy above the lowest 0.0 kcal/mol
   Rb: 12 Cl at 3.29–4.18 Å
   Cr: 6 Cl at 2.38–2.73 Å
   Cr: 6 Cl at 2.39–2.73 Å
   Cl: 2 Cr at 2.42 Å, 4 Rb at 3.50–4.05 Å
   Cl: 2 Cr at 2.39–2.73 Å, 4 Rb at 3.35–4.08 Å
   Cl: 2 Cr at 2.38–2.73 Å, 4 Rb at 3.29–4.18 Å

* * *

## Mixtures of solids and their lowest-energy products at 0 K

2 RbCl + EuCl3 → Rb2EuCl5   -0.58 ± 0.06 eV
3 ThF4 + 4 Pu → 3 Th + 4 PuF3   -0.03 ± 0.4 eV
6 ZrF4 + 7 NaF → Na7Zr6F31   -3.25 ± 0.3 eV
3 Ag2S + 2 La → 6 Ag + La2S3   -11.53 ± 0.4 eV
TcBr4 + SiBr4: no products of lower energy found
3 TaCl5 + 5 Eu → Ta + 5 EuCl2 + Ta2Cl5   -26.07 ± 0.5 eV
10 B2O3 + 15 Zr → 6 ZrB2 + 5 ZrO2 + 4 ZrB2O5   -42.59 ± 0.8 eV
3 PBr5 + 5 Lu → 3 P + 5 LuBr3   -33.86 ± 0.5 eV

* * *

RbCl + Ho: no products of lower energy found
ReS2 + Y2S3: no products of lower energy found
3 HgF2 + 2 Pr -> 3 Hg + 2 PrF3   -493 ± 5 kcal/mol
RhF3 + PF5: no products of lower energy found
WCl4 + CrCl3: no products of lower energy found
GeI2 + PrI3: no products of lower energy found
Dy2O3 + MnO: no products of lower energy found
AlF3 + PF5: no products of lower energy found
3 NdCl3 + Gd -> GdCl3 + 3 NdCl2   -6 ± 6 kcal/mol
NaF + CaF2: no products of lower energy found

* * *

## Crystal structures of Rb2CuCl4 (±1.1 kcal/mol)

A) I4/mmm, 190.2 Å³ per formula unit, energy above the lowest 4.8 kcal/mol
   Rb: 9 Cl at 3.25–3.52 Å
   Cu: 6 Cl at 2.31–2.49 Å
   Cl: 1 Cu at 2.31 Å, 5 Rb at 3.25–3.52 Å
   Cl: 2 Cu at 2.49 Å, 4 Rb at 3.28 Å

B) Cmce, 194.1 Å³ per formula unit, energy above the lowest 0.0 kcal/mol
   Rb: 9 Cl at 3.23–3.55 Å
   Cu: 6 Cl at 2.26–2.76 Å
   Cl: 1 Cu at 2.35 Å, 5 Rb at 3.23–3.55 Å
   Cl: 2 Cu at 2.26–2.76 Å, 4 Rb at 3.31 Å

* * *

## Mixtures of solids and their lowest-energy products at 0 K

RbCl + Lu: no products of lower energy found
Cr2S3 + Ce2S3 = 2 CeCrS3   -0.37 ± 0.2 eV
BaSe + Cu: no products of lower energy found
2 Np2O5 + 5 Hf = 4 Np + 5 HfO2   -13.07 ± 0.4 eV
2 Sm2S3 + 6 P2S3 = P4S3 + P4S5 + 4 SmPS4   -2.70 ± 0.9 eV
3 ZnSe + 4 Mn = 3 MnSe + MnZn3   -0.48 ± 0.4 eV

* * *

3 RbCl + ErCl3 → Rb3ErCl6   -29 ± 1.7 kcal/mol
SnCl4 + Tc: no products of lower energy found
CsI + HoI3: no products of lower energy found
PbF2 + PF5: no products of lower energy found

* * *

## Relaxed crystal structures (±0.03 eV/atom)

### RbCuCl3
Space group I4/mcm (No. 140), 20 atoms in the conventional cell
Cell: a = 7.125 Å, c = 9.388 Å
Rb ×4; neighbours 12 Cl at 3.46–3.56 Å
Cu ×4; neighbours 6 Cl at 2.21–2.83 Å
Cl ×8; neighbours 2 Cu at 2.21–2.83 Å, 4 Rb at 3.46 Å
Cl ×4; neighbours 2 Cu at 2.35 Å, 4 Rb at 3.56 Å
Volume 119.2 Å³ per formula unit, formation energy -1.383 eV/atom
Same arrangement of atoms: RbAgF3, KCrF3, CsAgF3, KCuF3

### Rb2CuCl3
Space group Pnma (No. 62), 24 atoms in the conventional cell
Cell: a = 12.407 Å, b = 4.183 Å, c = 12.881 Å
Rb ×4; neighbours 8 Cl at 3.27–4.15 Å
Rb ×4; neighbours 7 Cl at 3.23–3.29 Å
Cu ×4; neighbours 4 Cl at 2.34–2.41 Å
Cl ×4; neighbours 1 Cu at 2.35 Å, 5 Rb at 3.25–3.27 Å
Cl ×4; neighbours 1 Cu at 2.34 Å, 5 Rb at 3.23–3.29 Å
Cl ×4; neighbours 2 Cu at 2.41 Å, 5 Rb at 3.28–4.15 Å
Volume 167.1 Å³ per formula unit, formation energy -1.769 eV/atom

### RbCuCl3
Space group C2/c (No. 15), 40 atoms in the conventional cell
Cell: a = 11.917 Å, b = 6.840 Å, c = 12.226 Å, β = 92.17 °
Rb ×8; neighbours 12 Cl at 3.30–4.14 Å
Cu ×4; neighbours 6 Cl at 2.29–2.72 Å
Cu ×4; neighbours 6 Cl at 2.27–2.77 Å
Cl ×8; neighbours 2 Cu at 2.29–2.77 Å, 4 Rb at 3.35–3.78 Å
Cl ×8; neighbours 2 Cu at 2.34 Å, 4 Rb at 3.44–4.14 Å
Cl ×8; neighbours 2 Cu at 2.27–2.72 Å, 4 Rb at 3.30–4.07 Å
Volume 124.5 Å³ per formula unit, formation energy -1.390 eV/atom

* * *

## Crystal structures of Rb2CrCl4 (±1.1 kcal/mol)

a) C2/m, 212.7 Å³ per formula unit, relative energy 16.3 kcal/mol; a = 8.137 Å, b = 7.526 Å, c = 6.958 Å, β = 93.2 °
   Rb (0.235, 0.500, 0.493): 8 Cl at 3.26–3.39 Å
   Cr (0.000, 0.000, 0.000): 4 Cl at 2.37 Å
   Cl (0.011, 0.777, 0.761): 1 Cr at 2.37 Å, 4 Rb at 3.26–3.39 Å

b) P1, 233.2 Å³ per formula unit, relative energy 14.7 kcal/mol; a = 4.545 Å, b = 7.760 Å, c = 7.768 Å, α = 115.0 °, β = 100.5 °, γ = 100.7 °
   Rb (0.573, 0.398, 0.729): 6 Cl at 3.19–3.30 Å
   Rb (0.578, 0.730, 0.398): 6 Cl at 3.19–3.30 Å
   Cr (0.176, 0.980, 0.980): 4 Cl at 2.32–2.38 Å
   Cl (0.015, 0.140, 0.795): 1 Cr at 2.37 Å, 3 Rb at 3.19–3.27 Å
   Cl (0.020, 0.792, 0.138): 1 Cr at 2.37 Å, 3 Rb at 3.19–3.27 Å
   Cl (0.157, 0.692, 0.691): 1 Cr at 2.38 Å, 4 Rb at 3.30 Å
   Cl (0.480, 0.268, 0.268): 1 Cr at 2.32 Å, 2 Rb at 3.20 Å

c) P2_1/c, 200.5 Å³ per formula unit, relative energy 0.0 kcal/mol; a = 8.603 Å, b = 7.154 Å, c = 7.154 Å, β = 114.4 °
   Rb (0.279, 0.500, 0.139): 9 Cl at 3.22–3.59 Å
   Cr (0.000, 0.000, 0.000): 6 Cl at 2.38–2.68 Å
   Cl (0.690, 0.500, 0.346): 1 Cr at 2.43 Å, 5 Rb at 3.22–3.59 Å
   Cl (1.000, 0.265, 0.265): 2 Cr at 2.38–2.68 Å, 4 Rb at 3.35 Å

d) C2/m, 198.8 Å³ per formula unit, relative energy 1.7 kcal/mol; a = 7.127 Å, b = 7.126 Å, c = 8.580 Å, β = 114.2 °
   Rb (0.637, 0.000, 0.279): 9 Cl at 3.23–3.57 Å
   Cr (0.000, 0.000, 0.000): 6 Cl at 2.42–2.52 Å
   Cl (0.750, 0.250, 0.000): 2 Cr at 2.52 Å, 4 Rb at 3.33 Å
   Cl (0.848, 0.000, 0.691): 1 Cr at 2.42 Å, 5 Rb at 3.23–3.57 Å